## Relaxed crystal structures (computed, ±5 kJ/mol per atom)

MgZn3Cu2H14S2O18
Space group P1 (No. 1), 40 atoms in the conventional cell
Cell: a = 5.475 Å, b = 6.700 Å, c = 10.538 Å, α = 93.89 °, β = 96.99 °, γ = 94.63 °
Mg ×1 at 0.9004 0.3101 0.3010; neighbours 5 O at 1.92–2.13 Å
Zn ×1 at 0.0057 0.9733 0.9985; neighbours 6 O at 2.04–2.30 Å
Zn ×1 at 0.4798 0.2679 0.4652; neighbours 5 O at 1.95–2.16 Å
Zn ×1 at 0.4349 0.7650 0.5461; neighbours 4 O at 1.92–2.10 Å
Cu ×1 at 0.9902 0.0137 0.4995; neighbours 3 O at 1.91–2.34 Å
Cu ×1 at 0.9998 0.6051 0.5847; neighbours 4 O at 1.90–2.43 Å
H ×1 at 0.7438 0.6376 0.9477; neighbours 1 O at 0.99 Å
H ×1 at 0.2977 0.3256 0.0673; neighbours 1 O at 0.98 Å
H ×1 at 0.6318 0.7170 0.0661; neighbours 1 O at 0.98 Å
H ×1 at 0.3444 0.2367 0.9316; neighbours 1 O at 0.99 Å
H ×1 at 0.8333 0.3106 0.0544; neighbours 1 O at 0.98 Å
H ×1 at 0.1149 0.6482 0.8750; neighbours 1 O at 0.97 Å
H ×1 at 0.6153 0.1661 0.0823; neighbours 1 O at 0.98 Å
H ×1 at 0.3628 0.7816 0.9138; neighbours 1 O at 0.97 Å
H ×1 at 0.8088 0.8861 0.6980; neighbours 1 O at 0.97 Å
H ×1 at 0.2411 0.1085 0.2712; neighbours 1 O at 0.96 Å
H ×1 at 0.3526 0.0925 0.6577; neighbours 1 O at 0.97 Å
H ×1 at 0.6284 0.9592 0.3403; neighbours 1 O at 0.96 Å
H ×1 at 0.3617 0.4540 0.6612; neighbours 1 O at 0.97 Å
H ×1 at 0.6575 0.5745 0.3752; neighbours 1 O at 0.96 Å
S ×1 at 0.2339 0.6884 0.2151; neighbours 4 O at 1.46–1.48 Å
S ×1 at 0.7525 0.2793 0.8011; neighbours 4 O at 1.45–1.49 Å
O ×1 at 0.3717 0.7368 0.3450; neighbours 1 S at 1.48 Å, 1 Zn at 2.10 Å
O ×1 at 0.8187 0.3122 0.6745; neighbours 1 S at 1.45 Å, 1 Cu at 2.43 Å
O ×1 at 0.3878 0.5778 0.1355; neighbours 1 S at 1.47 Å
O ×1 at 0.4822 0.2852 0.8007; neighbours 1 S at 1.48 Å
O ×1 at 0.9955 0.5756 0.2188; neighbours 1 S at 1.46 Å, 1 Mg at 2.09 Å
O ×1 at 0.8814 0.4335 0.9007; neighbours 1 S at 1.49 Å
O ×1 at 0.1901 0.8836 0.1615; neighbours 1 S at 1.48 Å, 1 Zn at 2.04 Å
O ×1 at 0.8233 0.0797 0.8389; neighbours 1 S at 1.49 Å, 1 Zn at 2.05 Å
O ×1 at 0.3346 0.0406 0.5686; neighbours 1 H at 0.97 Å, 1 Cu at 1.93 Å, 2 Zn at 1.98–2.09 Å
O ×1 at 0.7232 0.0795 0.3795; neighbours 1 H at 0.96 Å, 1 Cu at 1.91 Å, 1 Mg at 2.03 Å, 1 Zn at 2.14 Å
O ×1 at 0.3090 0.4887 0.5748; neighbours 1 H at 0.97 Å, 1 Cu at 1.93 Å, 2 Zn at 1.98–2.16 Å
O ×1 at 0.7357 0.4721 0.4207; neighbours 1 H at 0.96 Å, 1 Mg at 1.96 Å, 1 Zn at 2.00 Å, 1 Cu at 2.20 Å
O ×1 at 0.7746 0.7968 0.6209; neighbours 1 H at 0.97 Å, 2 Cu at 1.90–2.34 Å, 1 Zn at 1.92 Å
O ×1 at 0.2351 0.2402 0.3131; neighbours 1 H at 0.96 Å, 1 Mg at 1.92 Å, 1 Zn at 1.95 Å
O ×1 at 0.3016 0.1985 0.0156; neighbours 2 H at 0.98 Å, 1 Zn at 2.10 Å
O ×1 at 0.6955 0.7624 0.9890; neighbours 2 H at 0.98 Å, 1 Zn at 2.11 Å
O ×1 at 0.7938 0.1993 0.1066; neighbours 2 H at 0.98 Å, 1 Mg at 2.13 Å, 1 Zn at 2.30 Å
O ×1 at 0.1886 0.7865 0.8825; neighbours 2 H at 0.97 Å, 1 Zn at 2.09 Å
Volume 381.2 Å³ per formula unit, formation energy -5296 kJ/mol

MgZn3Cu2H14S2O18
Space group P1 (No. 1), 40 atoms in the conventional cell
Cell: a = 6.016 Å, b = 6.474 Å, c = 10.179 Å, α = 84.08 °, β = 84.97 °, γ = 89.73 °
Mg ×1 at 0.2319 0.7031 0.4404; neighbours 4 O at 1.88–1.98 Å
Zn ×1 at 0.9646 0.9951 0.9981; neighbours 6 O at 2.06–2.14 Å
Zn ×1 at 0.7066 0.8240 0.5066; neighbours 4 O at 1.92–2.01 Å
Zn ×1 at 0.4901 0.2914 0.5264; neighbours 5 O at 1.97–2.18 Å
Cu ×1 at 0.0966 0.1665 0.4287; neighbours 3 O at 1.96–2.32 Å
Cu ×1 at 0.9252 0.3784 0.6218; neighbours 2 O at 1.86–1.90 Å
H ×1 at 0.1967 0.3336 0.9345; neighbours 1 O at 0.98 Å
H ×1 at 0.7384 0.6530 0.0549; neighbours 1 O at 0.98 Å
H ×1 at 0.2935 0.2395 0.0648; neighbours 1 O at 0.97 Å
H ×1 at 0.6245 0.7549 0.9321; neighbours 1 O at 0.97 Å
H ×1 at 0.0969 0.6448 0.1290; neighbours 1 O at 0.98 Å
H ×1 at 0.8273 0.3484 0.8798; neighbours 1 O at 0.97 Å
H ×1 at 0.3156 0.7742 0.0836; neighbours 1 O at 0.97 Å
H ×1 at 0.6106 0.2237 0.9338; neighbours 1 O at 0.97 Å
H ×1 at 0.1818 0.1222 0.6984; neighbours 1 O at 0.97 Å
H ×1 at 0.9526 0.9191 0.3093; neighbours 1 O at 0.97 Å
H ×1 at 0.6087 0.0201 0.7013; neighbours 1 O at 0.96 Å
H ×1 at 0.5588 0.9041 0.2876; neighbours 1 O at 0.96 Å
H ×1 at 0.5853 0.5595 0.6805; neighbours 1 O at 0.98 Å
H ×1 at 0.3549 0.4153 0.3052; neighbours 1 O at 0.97 Å
S ×1 at 0.7373 0.2949 0.2093; neighbours 4 O at 1.47–1.49 Å
S ×1 at 0.1998 0.7080 0.7797; neighbours 4 O at 1.46–1.48 Å
O ×1 at 0.7336 0.2953 0.3541; neighbours 1 S at 1.47 Å, 1 Zn at 2.18 Å
O ×1 at 0.1939 0.7201 0.6343; neighbours 1 S at 1.48 Å, 1 Mg at 1.98 Å
O ×1 at 0.5119 0.3291 0.1659; neighbours 1 S at 1.47 Å
O ×1 at 0.4328 0.6801 0.8120; neighbours 1 S at 1.47 Å
O ×1 at 0.8879 0.4565 0.1407; neighbours 1 S at 1.47 Å
O ×1 at 0.0609 0.5366 0.8463; neighbours 1 S at 1.46 Å
O ×1 at 0.8197 0.0872 0.1754; neighbours 1 S at 1.49 Å, 1 Zn at 2.08 Å
O ×1 at 0.1108 0.9063 0.8222; neighbours 1 S at 1.48 Å, 1 Zn at 2.06 Å
O ×1 at 0.6541 0.0551 0.6088; neighbours 1 H at 0.96 Å, 2 Zn at 1.92–1.97 Å
O ×1 at 0.4996 0.8398 0.3724; neighbours 1 H at 0.96 Å, 1 Mg at 1.88 Å, 1 Zn at 1.92 Å
O ×1 at 0.6603 0.5334 0.5946; neighbours 1 H at 0.98 Å, 1 Cu at 1.90 Å, 2 Zn at 2.01–2.09 Å
O ×1 at 0.2784 0.4217 0.3929; neighbours 1 H at 0.97 Å, 1 Mg at 1.95 Å, 1 Cu at 1.97 Å, 1 Zn at 2.06 Å
O ×1 at 0.1975 0.2420 0.6331; neighbours 1 H at 0.97 Å, 2 Cu at 1.86–2.32 Å, 1 Zn at 1.99 Å
O ×1 at 0.9906 0.8895 0.4000; neighbours 1 H at 0.97 Å, 1 Mg at 1.93 Å, 1 Cu at 1.96 Å, 1 Zn at 1.97 Å
O ×1 at 0.6878 0.7860 0.0128; neighbours 2 H at 0.97 Å, 1 Zn at 2.14 Å
O ×1 at 0.2403 0.2026 0.9827; neighbours 2 H at 0.97 Å, 1 Zn at 2.12 Å
O ×1 at 0.1601 0.7849 0.1154; neighbours 2 H at 0.97 Å, 1 Zn at 2.13 Å
O ×1 at 0.7608 0.2102 0.8929; neighbours 2 H at 0.97 Å, 1 Zn at 2.12 Å
Volume 392.8 Å³ per formula unit, formation energy -5280 kJ/mol

Tl2MgCu2H2Se2O10
Space group P1 (No. 1), 19 atoms in the conventional cell
Cell: a = 4.772 Å, b = 5.695 Å, c = 11.087 Å, α = 75.20 °, β = 78.53 °, γ = 88.38 °
Mg ×1 at 0.1847 0.3156 0.5409; neighbours 4 O at 1.95–2.05 Å
Tl ×1 at 0.6564 0.8905 0.3791; neighbours 5 O at 2.65–3.04 Å
Tl ×1 at 0.4552 0.2192 0.8242; neighbours 2 O at 2.19–2.63 Å
Cu ×1 at 0.8355 0.2884 0.0467; neighbours 5 O at 1.87–2.46 Å
Cu ×1 at 0.8292 0.8058 0.0442; neighbours 4 O at 1.87–2.06 Å
H ×1 at 0.3985 0.0121 0.1382; neighbours 1 O at 0.97 Å
H ×1 at 0.2305 0.5936 0.9647; neighbours 1 O at 0.96 Å
Se ×1 at 0.9936 0.8414 0.6610; neighbours 3 O at 1.70 Å
Se ×1 at 0.2650 0.4580 0.2338; neighbours 4 O at 1.62–1.68 Å
O ×1 at 0.6017 0.0060 0.1383; neighbours 1 H at 0.97 Å, 2 Cu at 1.91 Å, 1 Tl at 2.65 Å
O ×1 at 0.0348 0.5881 0.9551; neighbours 1 H at 0.96 Å, 2 Cu at 1.91 Å
O ×1 at 0.2817 0.0073 0.6664; neighbours 1 Se at 1.71 Å, 1 Mg at 2.05 Å, 1 Tl at 2.63 Å
O ×1 at 0.0761 0.6992 0.2293; neighbours 1 Se at 1.62 Å, 1 Tl at 2.73 Å
O ×1 at 0.0842 0.2277 0.2259; neighbours 1 Se at 1.62 Å, 1 Cu at 2.46 Å, 1 Tl at 2.81 Å
O ×1 at 0.1360 0.6255 0.5870; neighbours 1 Se at 1.70 Å, 1 Mg at 1.95 Å
O ×1 at 0.8974 0.0654 0.5429; neighbours 1 Se at 1.70 Å, 1 Mg at 2.00 Å, 1 Tl at 2.73 Å
O ×1 at 0.4042 0.3911 0.3633; neighbours 1 Se at 1.65 Å, 1 Mg at 1.98 Å, 1 Tl at 3.04 Å
O ×1 at 0.0660 0.0808 0.9647; neighbours 2 Cu at 1.87 Å, 1 Tl at 2.19 Å
O ×1 at 0.5384 0.5200 0.1083; neighbours 1 Se at 1.68 Å, 2 Cu at 2.05 Å
Volume 285.4 Å³ per formula unit, formation energy -1955 kJ/mol

CuMn2H12N4O8
Space group P2_1/m (No. 11), 54 atoms in the conventional cell
Cell: a = 5.235 Å, b = 9.008 Å, c = 10.690 Å, β = 93.42 °
Mn ×2 at 0.5821 0.7500 0.0603; neighbours 4 O at 1.61–1.63 Å
Mn ×2 at 0.0408 0.7500 0.4297; neighbours 4 O at 1.60–1.63 Å
Cu ×2 at 0.8045 0.7500 0.7476; neighbours 4 N at 2.02 Å, 2 O at 2.42–2.45 Å
H ×4 at 0.8340 0.1206 0.1120; neighbours 1 N at 1.02 Å
H ×4 at 0.8949 0.5266 0.8893; neighbours 1 N at 1.02 Å
H ×4 at 0.0738 0.9871 0.7709; neighbours 1 N at 1.02 Å
H ×4 at 0.5800 0.1241 0.3746; neighbours 1 N at 1.02 Å
H ×4 at 0.5877 0.4943 0.6986; neighbours 1 N at 1.02 Å
H ×4 at 0.3111 0.0684 0.4298; neighbours 1 N at 1.02 Å
N ×4 at 0.9901 0.4138 0.1654; neighbours 3 H at 1.02 Å, 1 Cu at 2.02 Å
N ×4 at 0.6020 0.5914 0.6507; neighbours 3 H at 1.02 Å, 1 Cu at 2.03 Å
O ×4 at 0.4679 0.8969 0.1224; neighbours 1 Mn at 1.61 Å
O ×2 at 0.4975 0.2500 0.0898; neighbours 1 Mn at 1.63 Å, 1 Cu at 2.42 Å
O ×2 at 0.1112 0.2500 0.9198; neighbours 1 Mn at 1.61 Å
O ×4 at 0.1226 0.1029 0.6078; neighbours 1 Mn at 1.61 Å
O ×2 at 0.1050 0.7500 0.5809; neighbours 1 Mn at 1.63 Å, 1 Cu at 2.45 Å
O ×2 at 0.3041 0.7500 0.3608; neighbours 1 Mn at 1.60 Å
Volume 251.6 Å³ per formula unit, formation energy -1683 kJ/mol

CuMn2H12N4O8
Space group P-1 (No. 2), 54 atoms in the conventional cell
Cell: a = 6.361 Å, b = 8.450 Å, c = 9.705 Å, α = 87.48 °, β = 71.90 °, γ = 80.22 °
Mn ×2 at 0.8134 0.7571 0.6683; neighbours 2 N at 1.86–1.90 Å, 2 O at 1.87–2.02 Å
Mn ×2 at 0.4129 0.6818 0.0407; neighbours 5 O at 1.77–2.09 Å
Cu ×2 at 0.2037 0.7750 0.3910; neighbours 2 O at 1.81–1.83 Å
H ×2 at 0.9669 0.9018 0.1751; neighbours 1 N at 1.03 Å
H ×2 at 0.9936 0.4368 0.7733; neighbours 1 N at 1.02 Å
H ×2 at 0.2989 0.3344 0.5578; neighbours 1 O at 0.99 Å
H ×2 at 0.7028 0.8578 0.4280; neighbours 1 O at 0.99 Å
H ×2 at 0.7187 0.0007 0.8310; neighbours 1 N at 1.06 Å
H ×2 at 0.4652 0.4339 0.3011; neighbours 1 N at 1.02 Å
H ×2 at 0.1384 0.8314 0.9010; neighbours 1 O at 1.01 Å
H ×2 at 0.8741 0.3591 0.1067; neighbours 1 O at 0.99 Å
H ×2 at 0.2270 0.6042 0.6237; neighbours 1 O at 1.03 Å
H ×2 at 0.7644 0.1033 0.3581; neighbours 1 O at 1.01 Å
H ×2 at 0.7315 0.9379 0.1318; neighbours 1 N at 1.02 Å
H ×2 at 0.2025 0.3706 0.8340; neighbours 1 N at 1.02 Å
N ×2 at 0.2926 0.1228 0.1609; neighbours 1 H at 1.06 Å, 1 O at 1.31 Å, 1 Mn at 1.86 Å
N ×2 at 0.6678 0.5774 0.7338; neighbours 1 H at 1.02 Å, 1 O at 1.40 Å, 1 Mn at 1.90 Å
N ×2 at 0.8713 0.5300 0.2068; neighbours 2 H at 1.02 Å, 1 O at 1.44 Å
N ×2 at 0.1688 0.0127 0.8238; neighbours 2 H at 1.02 Å, 1 O at 1.44 Å
O ×2 at 0.2997 0.9843 0.6744; neighbours 1 H at 1.01 Å, 1 N at 1.44 Å
O ×2 at 0.7127 0.5088 0.3465; neighbours 1 H at 1.03 Å, 1 N at 1.44 Å
O ×2 at 0.2954 0.2364 0.5072; neighbours 2 H at 0.99 Å, 1 Mn at 2.02 Å
O ×2 at 0.8819 0.2315 0.4108; neighbours 1 Cu at 1.83 Å, 1 Mn at 1.87 Å
O ×2 at 0.3884 0.1568 0.0255; neighbours 1 N at 1.31 Å, 1 Mn at 1.97 Å
O ×2 at 0.6068 0.5356 0.8805; neighbours 1 N at 1.40 Å, 2 Mn at 1.97 Å
O ×2 at 0.2641 0.8010 0.1976; neighbours 1 Mn at 1.77 Å, 1 Cu at 1.81 Å
O ×2 at 0.1476 0.7257 0.9522; neighbours 2 H at 0.99–1.01 Å, 1 Mn at 2.09 Å
Volume 244.3 Å³ per formula unit, formation energy -1496 kJ/mol

NaCuMn3H24S4O24
Space group R3c (No. 161), 342 atoms in the conventional cell
Cell: a = 12.117 Å, c = 25.159 Å
Na ×6 at 0.0000 0.0000 0.5037; neighbours 6 O at 2.37–2.41 Å
Mn ×18 at 0.4584 0.4397 0.5106; neighbours 6 O at 2.12–2.23 Å
Cu ×6 at 0.0000 0.0000 0.2723
H ×18 at 0.1940 0.0758 0.4157; neighbours 1 O at 0.97 Å
H ×18 at 0.1977 0.9831 0.4547; neighbours 1 O at 0.97 Å
H ×18 at 0.1143 0.1502 0.5971; neighbours 1 O at 0.98 Å
H ×18 at 0.1802 0.2380 0.5488; neighbours 1 O at 0.97 Å
H ×18 at 0.3490 0.1844 0.5507; neighbours 1 O at 0.98 Å
H ×18 at 0.2947 0.1787 0.4946; neighbours 1 O at 0.98 Å
H ×18 at 0.3161 0.3609 0.4197; neighbours 1 O at 0.97 Å
H ×18 at 0.4258 0.3260 0.4126; neighbours 1 O at 0.99 Å
S ×6 at 0.0000 0.0000 0.1827; neighbours 3 O at 1.51 Å
S ×18 at 0.2023 0.4668 0.4713; neighbours 3 O at 1.50–1.53 Å
O ×18 at 0.1864 0.0571 0.4536; neighbours 2 H at 0.97 Å, 1 Na at 2.37 Å
O ×18 at 0.0971 0.1793 0.5635; neighbours 2 H at 0.97 Å, 1 Na at 2.41 Å
O ×18 at 0.3395 0.2375 0.5240; neighbours 2 H at 0.98 Å, 1 Mn at 2.16 Å
O ×18 at 0.2734 0.4381 0.5133; neighbours 1 S at 1.51 Å, 1 Mn at 2.23 Å
O ×18 at 0.8327 0.1362 0.2625; neighbours 1 S at 1.53 Å, 1 Mn at 2.19 Å
O ×18 at 0.4059 0.3908 0.4263; neighbours 2 H at 0.97–0.99 Å, 1 Mn at 2.21 Å
O ×18 at 0.3608 0.9207 0.4963; neighbours 1 S at 1.50 Å, 1 Mn at 2.12 Å
O ×18 at 0.9561 0.0864 0.1592; neighbours 1 S at 1.51 Å, 1 Mn at 2.17 Å
Volume 533.1 Å³ per formula unit, formation energy -7299 kJ/mol